Relaxed crystal structures (computed, ±0.05 eV per atom)

### Nb3SI7
Space group P2_1/c (No. 14), 44 atoms in the conventional cell
Cell: a = 15.450 Å, b = 12.531 Å, c = 7.683 Å, β = 98.46 °
Nb ×4 at 0.7024 0.1098 0.8301
Nb ×4 at 0.7064 0.8901 0.8821
Nb ×4 at 0.8611 0.0036 0.9176
S ×4 at 0.7508 0.0232 0.1075
I ×4 at 0.8658 0.7798 0.9446
I ×4 at 0.7651 0.9778 0.5802
I ×4 at 0.6191 0.2407 0.5341
I ×4 at 0.6332 0.7075 0.6687
I ×4 at 0.8593 0.2252 0.8583
I ×4 at 0.9785 0.0132 0.2411
I ×4 at 0.5461 0.9908 0.7720
Volume 367.8 Å³ per formula unit, formation energy -8.08 eV per formula unit

### Ho3Ru4Al12
Space group P6_3/mmc (No. 194), 38 atoms in the conventional cell
Cell: a = 8.732 Å, c = 9.481 Å
Ho ×6 at 0.3855 0.1928 0.7500
Al ×4 at 0.6667 0.3333 0.5162
Al ×12 at 0.3251 0.1626 0.0762
Al ×6 at 0.1217 0.5609 0.7500
Al ×2 at 0.0000 0.0000 0.7500
Ru ×6 at 0.0000 0.5000 0.5000
Ru ×2 at 0.0000 0.0000 0.5000
Volume 313.0 Å³ per formula unit, formation energy -12.94 eV per formula unit

### KNd2NbO6
Space group C2/m (No. 12), 40 atoms in the conventional cell
Cell: a = 12.470 Å, b = 5.660 Å, c = 8.684 Å, β = 105.81 °
K ×4 at 0.1150 0.0000 0.4789
Nd ×4 at 0.1298 0.0000 0.9293
Nd ×4 at 0.0891 0.5000 0.2036
Nb ×4 at 0.1584 0.5000 0.7028
O ×8 at 0.2646 0.7348 0.8334
O ×8 at 0.4526 0.7664 0.2920
O ×4 at 0.5000 0.7510 0.0000
O ×4 at 0.1748 0.5000 0.4998
Volume 147.4 Å³ per formula unit, formation energy -32.93 eV per formula unit

### Y2Si2O7
Space group P2_1/m (No. 11), 22 atoms in the conventional cell
Cell: a = 5.041 Å, b = 8.013 Å, c = 7.343 Å, β = 106.97 °
Y ×2 at 0.0000 0.5000 0.5000
Y ×2 at 0.5000 0.0000 0.0000
Si ×2 at 0.4756 0.2500 0.3942
Si ×2 at 0.1013 0.7500 0.1830
O ×2 at 0.7437 0.2500 0.5854
O ×2 at 0.1848 0.2500 0.4433
O ×4 at 0.0771 0.4183 0.8298
O ×2 at 0.6800 0.2500 0.9385
O ×4 at 0.4635 0.9206 0.7016
Volume 141.9 Å³ per formula unit, formation energy -39.82 eV per formula unit

### NaBa4Ga2B8Cl3O18
Space group P4_2nm (No. 102), 72 atoms in the conventional cell
Cell: a = 12.069 Å, c = 6.821 Å
Ba ×8 at 0.2792 0.9817 0.3297
Na ×2 at 0.0000 0.0000 0.0079
Ga ×4 at 0.2950 0.2950 0.3263
B ×8 at 0.2341 0.0335 0.7889
B ×4 at 0.2328 0.2328 0.7023
B ×4 at 0.1799 0.1799 0.0287
Cl ×4 at 0.5000 0.0000 0.0597
Cl ×2 at 0.0000 0.0000 0.3962
O ×4 at 0.1939 0.1939 0.2360
O ×8 at 0.1985 0.0591 0.9756
O ×4 at 0.3050 0.3050 0.5933
O ×8 at 0.2581 0.1157 0.6563
O ×8 at 0.2555 0.4285 0.2226
O ×4 at 0.2508 0.2508 0.9119
Volume 496.8 Å³ per formula unit, formation energy -103.44 eV per formula unit

### Li19V12O32
Space group Cm (No. 8), 126 atoms in the conventional cell
Cell: a = 11.784 Å, b = 7.978 Å, c = 12.047 Å, β = 106.45 °
Li ×2 at 0.0175 0.5000 0.3247
Li ×2 at 0.5255 0.5000 0.3291
Li ×4 at 0.2247 0.7531 0.6734
Li ×2 at 0.7717 0.5000 0.3156
Li ×2 at 0.2669 0.5000 0.3102
Li ×4 at 0.9840 0.2564 0.6862
Li ×2 at 0.6998 0.5000 0.0571
Li ×2 at 0.1991 0.5000 0.0564
Li ×4 at 0.0503 0.2486 0.9446
Li ×2 at 0.1305 0.5000 0.7948
Li ×2 at 0.6346 0.5000 0.7675
Li ×4 at 0.1235 0.7507 0.2073
Li ×2 at 0.0725 0.5000 0.5745
Li ×4 at 0.1710 0.2449 0.4257
V ×2 at 0.8927 0.5000 0.8117
V ×2 at 0.3954 0.5000 0.8062
V ×4 at 0.8604 0.2501 0.1916
V ×2 at 0.8157 0.5000 0.5568
V ×2 at 0.3077 0.5000 0.5503
V ×4 at 0.9345 0.2464 0.4469
V ×2 at 0.4698 0.5000 0.0752
V ×2 at 0.9717 0.5000 0.0744
V ×4 at 0.7779 0.7480 0.9262
O ×2 at 0.8670 0.5000 0.1809
O ×2 at 0.3645 0.5000 0.1781
O ×4 at 0.8849 0.2475 0.8227
O ×2 at 0.0355 0.5000 0.9443
O ×2 at 0.5288 0.5000 0.9430
O ×4 at 0.2169 0.7505 0.0571
O ×2 at 0.9195 0.5000 0.4463
O ×2 at 0.4104 0.5000 0.4474
O ×4 at 0.8303 0.2466 0.5566
O ×2 at 0.6904 0.5000 0.4445
O ×2 at 0.1778 0.5000 0.4468
O ×4 at 0.0629 0.2519 0.5549
O ×2 at 0.5998 0.5000 0.1793
O ×2 at 0.1005 0.5000 0.1812
O ×4 at 0.1493 0.2447 0.8188
O ×2 at 0.3028 0.5000 0.9337
O ×2 at 0.8064 0.5000 0.9415
O ×4 at 0.9455 0.7500 0.0613
O ×2 at 0.7498 0.5000 0.6856
O ×2 at 0.2427 0.5000 0.6855
O ×4 at 0.0072 0.2468 0.3187
O ×2 at 0.9725 0.5000 0.6858
O ×2 at 0.4660 0.5000 0.6994
O ×4 at 0.7791 0.2496 0.3156
Volume 543.2 Å³ per formula unit, formation energy -156.08 eV per formula unit

### Sn4P2O9
Space group P2_1/c (No. 14), 60 atoms in the conventional cell
Cell: a = 7.332 Å, b = 9.469 Å, c = 14.445 Å, β = 110.88 °
Sn ×4 at 0.6551 0.4784 0.8870
Sn ×4 at 0.3580 0.3381 0.4024
Sn ×4 at 0.1696 0.6229 0.6708
Sn ×4 at 0.1017 0.6793 0.3998
P ×4 at 0.0751 0.0731 0.3405
P ×4 at 0.5909 0.8387 0.8532
O ×4 at 0.2094 0.9757 0.3084
O ×4 at 0.5763 0.6817 0.8307
O ×4 at 0.9824 0.1879 0.2588
O ×4 at 0.8036 0.6091 0.3765
O ×4 at 0.9199 0.5162 0.8604
O ×4 at 0.5275 0.8750 0.9413
O ×4 at 0.1942 0.1582 0.4330
O ×4 at 0.4579 0.9230 0.7657
O ×4 at 0.1141 0.0398 0.8851
Volume 234.3 Å³ per formula unit, formation energy -30.25 eV per formula unit

### Na4MgCu2O4
Space group Cm (No. 8), 22 atoms in the conventional cell
Cell: a = 13.462 Å, b = 3.452 Å, c = 7.255 Å, β = 92.64 °
Na ×2 at 0.7986 0.0000 0.6332
Na ×2 at 0.5961 0.0000 0.8367
Na ×2 at 0.6552 0.5000 0.2936
Na ×2 at 0.8860 0.5000 0.3216
Mg ×2 at 0.7733 0.0000 0.0432
Cu ×2 at 0.9811 0.0000 0.0607
Cu ×2 at 0.5040 0.5000 0.5733
O ×2 at 0.7699 0.0000 0.3087
O ×2 at 0.5028 0.0000 0.0914
O ×2 at 0.9838 0.5000 0.5869
O ×2 at 0.7363 0.5000 0.9134
Volume 168.4 Å³ per formula unit, formation energy -14.75 eV per formula unit